## DyT5 (P6/mmm), T = Fe, Co, Ni, Cu and Zn (calculated, machine-learned potential, ±1.2 kcal/mol per atom)

| compound | a (Å) | c (Å) | volume per formula unit (Å³) | shortest distance from T (Å) | formation energy from the elements (kcal/mol) |
| --- | --- | --- | --- | --- | --- |
| DyFe5 | 5.050 | 3.961 | 87.5 | 2.46 | -2 |
| DyCo5 | 4.916 | 3.946 | 82.6 | 2.43 | -15 |
| DyNi5 | 4.853 | 3.939 | 80.3 | 2.42 | -43 |
| DyCu5 | 5.006 | 4.073 | 88.4 | 2.50 | -24 |
| DyZn5 | 5.282 | 4.186 | 101.2 | 2.59 | -40 |

## RCo6Ge6 (P6/mmm), R = Ti, Zr and Hf

- TiCo6Ge6: a 5.011 Å, c 7.665 Å, volume per formula unit 166.7 Å³, R–Ge distance 2.57 Å, formation energy from the elements -91 kcal/mol
- ZrCo6Ge6: a 5.047 Å, c 7.727 Å, volume per formula unit 170.4 Å³, R–Ge distance 2.63 Å, formation energy from the elements -108 kcal/mol
- HfCo6Ge6: a 5.034 Å, c 7.721 Å, volume per formula unit 169.4 Å³, R–Ge distance 2.63 Å, formation energy from the elements -101 kcal/mol

## GCoC (P4_2/mmc), G = Dy, Ho, Er, Tm and Lu

compound,a (Å),c (Å),volume per formula unit (Å³),G–C distance (Å),energy of formation (kcal/mol)
DyCoC,3.626,6.855,45.1,2.49,-25
HoCoC,3.620,6.795,44.5,2.48,-26
ErCoC,3.616,6.734,44.0,2.47,-27
TmCoC,3.611,6.678,43.5,2.46,-27
LuCoC,3.605,6.584,42.8,2.44,-28